# Reactions of solids, 0 K (computed, machine-learned potential)

7 GeO2 + 2 CaO -> Ca2Ge7O16   -1.88 ± 0.4 eV
7 CoO + Sb2O5 -> Co7Sb2O12   -2.57 ± 0.3 eV
Fe2O3 + 6 SeO2 -> Fe2Se6O15   -0.97 ± 0.7 eV
WCl4 + 2 RbCl -> Rb2WCl6   -0.82 ± 0.07 eV
2 RbBr + BaBr2 -> Rb2BaBr4   0.01 ± 0.05 eV
2 ThF4 + AuF3 -> AuTh2F11   -0.39 ± 0.1 eV
CeF4 + LiF -> LiCeF5   -0.11 ± 0.05 eV
3 Y2O3 + Sm2O3 -> 2 SmY3O6   0.08 ± 0.3 eV
TiF4 + CdF2 -> CdTiF6   -0.36 ± 0.06 eV
Ta2O5 + 2 H2O -> Ta2H4O7   0.17 ± 0.4 eV